## Relaxed crystal structure (calculated, machine-learned potential, ±0.7 kcal/mol per atom)

Li3Fe2C2P2O14
Space group P2_1 (No. 4), 46 atoms in the conventional cell
Cell: a = 9.229 Å, b = 6.335 Å, c = 9.917 Å, β = 116.73 °
Li ×2 at 0.1432 0.7672 0.0336
Li ×2 at 0.6537 0.7500 0.5635
Li ×2 at 0.0215 0.5478 0.7313
Fe ×2 at 0.7653 0.2427 0.4385
Fe ×2 at 0.2720 0.2515 0.9431
P ×2 at 0.8447 0.7501 0.4276
P ×2 at 0.3403 0.7503 0.9161
C ×2 at 0.1810 0.2316 0.1400
C ×2 at 0.6970 0.2614 0.6474
O ×2 at 0.5848 0.2499 0.5096
O ×2 at 0.0740 0.2376 0.9984
O ×2 at 0.3167 0.7677 0.2364
O ×2 at 0.3288 0.2548 0.1637
O ×2 at 0.8556 0.7016 0.7535
O ×2 at 0.8423 0.2650 0.6494
O ×2 at 0.7601 0.9319 0.4669
O ×2 at 0.7505 0.5548 0.4339
O ×2 at 0.2461 0.9448 0.9220
O ×2 at 0.2384 0.5696 0.9338
O ×2 at 0.6545 0.2249 0.2365
O ×2 at 0.5137 0.7515 0.0384
O ×2 at 0.1505 0.2895 0.7208
O ×2 at 0.0225 0.7257 0.5538
Volume 258.9 Å³ per formula unit, formation energy -1063 kcal/mol